# Relaxed crystal structures (computed, machine-learned potential, ±5 kJ/mol per atom)

CrB4
Space group Pnnm (No. 58), 10 atoms in the conventional cell
Cell: a = 4.734 Å, b = 5.454 Å, c = 2.850 Å
Cr ×2 at 0.0000 0.5000 0.0000
B ×4 at 0.1633 0.8674 0.0000
B ×4 at 0.2244 0.1799 0.0000
Volume 36.8 Å³ per formula unit, formation energy -121 kJ/mol

Cr3B4
Space group Immm (No. 71), 14 atoms in the conventional cell
Cell: a = 2.934 Å, b = 2.958 Å, c = 13.002 Å
Cr ×4 at 0.0000 0.5000 0.1856
Cr ×2 at 0.5000 0.5000 0.0000
B ×4 at 0.5000 0.5000 0.4337
B ×4 at 0.0000 0.5000 0.3607
Volume 56.4 Å³ per formula unit, formation energy -282 kJ/mol


# Relaxed crystal structures (±1.2 kcal/mol per atom)

### CrB
Space group Cmcm (No. 63), 8 atoms in the conventional cell
Cell: a = 2.951 Å, b = 7.855 Å, c = 2.914 Å
Cr ×4 at 0.0000 0.1450 0.2500; neighbours 7 B at 2.17–2.29 Å, 10 Cr at 2.65–2.95 Å
B ×4 at 0.0000 0.4360 0.2500; neighbours 2 B at 1.77 Å, 7 Cr at 2.17–2.29 Å
Volume 16.9 Å³ per formula unit, formation energy -22 kcal/mol

### CrCuB
Space group F-43m (No. 216), 12 atoms in the conventional cell
Cell: a = 5.052 Å
Cr ×4 at 0.2500 0.7500 0.2500; neighbours 4 B at 2.19 Å, 6 Cu at 2.53 Å
Cu ×4 at 0.2500 0.2500 0.2500; neighbours 4 B at 2.19 Å, 6 Cr at 2.53 Å
B ×4 at 0.0000 0.0000 0.0000; neighbours 4 Cr at 2.19 Å, 4 Cu at 2.19 Å
Volume 32.2 Å³ per formula unit, formation energy 18 kcal/mol